Crystal structure (computed, ±0.05 eV/atom)

### HfCrP
Space group Pnma (No. 62), 12 atoms in the conventional cell
Cell: a = 6.353 Å, b = 3.586 Å, c = 7.571 Å
Hf ×4; neighbours 5 P at 2.64–2.75 Å, 6 Cr at 2.88–3.06 Å, 6 Hf at 3.20–3.59 Å
Cr ×4; neighbours 4 P at 2.38–2.47 Å, 2 Cr at 2.66 Å, 6 Hf at 2.88–3.06 Å
P ×4; neighbours 4 Cr at 2.38–2.47 Å, 5 Hf at 2.64–2.75 Å
Volume 43.1 Å³ per formula unit, formation energy -0.974 eV/atom

Crystal structures (±0.05 eV per atom)

### CrHfS4
Space group Imma (No. 74), 24 atoms in the conventional cell
Cell: a = 6.825 Å, b = 7.203 Å, c = 9.653 Å
Hf ×4 at 0.5000 0.5000 0.0000; neighbours 6 S at 2.50–2.52 Å
Cr ×4 at 0.7500 0.7500 0.7500; neighbours 6 S at 2.38–2.40 Å
S ×8 at 0.2415 0.7500 0.9986; neighbours 1 Cr at 2.40 Å, 2 Hf at 2.52 Å
S ×8 at 0.0000 0.9795 0.7590; neighbours 2 Cr at 2.38 Å, 1 Hf at 2.50 Å
Volume 118.6 Å³ per formula unit, formation energy -6.78 eV per formula unit

### Hf2Cr4Si5
Space group Ibam (No. 72), 44 atoms in the conventional cell
Cell: a = 7.555 Å, b = 15.995 Å, c = 4.937 Å
Hf ×8 at 0.1212 0.1415 0.5000; neighbours 7 Si at 2.61–2.78 Å, 8 Cr at 2.95–3.40 Å, 2 Hf at 3.07 Å
Cr ×8 at 0.5000 0.1918 0.7500; neighbours 6 Si at 2.45–2.55 Å, 4 Cr at 2.47–3.06 Å, 4 Hf at 3.08–3.22 Å
Cr ×8 at 0.2472 0.4384 0.5000; neighbours 7 Si at 2.40–2.79 Å, 4 Hf at 2.95–3.40 Å, 4 Cr at 3.06–3.16 Å
Si ×8 at 0.2927 0.2891 0.5000; neighbours 5 Cr at 2.41–2.55 Å, 4 Hf at 2.69–2.78 Å
Si ×4 at 0.5000 0.5000 0.7500; neighbours 2 Si at 2.47 Å, 4 Cr at 2.48 Å, 4 Hf at 2.74 Å
Si ×8 at 0.4259 0.0642 0.5000; neighbours 1 Si at 2.34 Å, 6 Cr at 2.40–2.79 Å, 1 Hf at 2.61 Å
Volume 149.1 Å³ per formula unit, formation energy -5.97 eV per formula unit

### Hf2Cr3Si
Space group P6_3/mmc (No. 194), 12 atoms in the conventional cell
Cell: a = 5.015 Å, c = 8.230 Å
Hf ×4 at 0.6667 0.3333 0.9371; neighbours 9 Cr at 2.93 Å, 3 Si at 2.94 Å, 4 Hf at 3.07 Å
Cr ×6 at 0.1725 0.3450 0.7500; neighbours 4 Cr at 2.42–2.60 Å, 2 Si at 2.55 Å, 6 Hf at 2.93 Å
Si ×2 at 0.0000 0.0000 0.0000; neighbours 6 Cr at 2.55 Å, 6 Hf at 2.94 Å
Volume 89.6 Å³ per formula unit, formation energy -2.09 eV per formula unit
Same arrangement of atoms: Nb2Co3Si, Nb2Ni3Si, Hf2V3Ge, Er2Mn3Ga

### CrHg3
Space group Pm-3m (No. 221), 4 atoms in the conventional cell
Cell: a = 4.274 Å
Cr ×1 at 0.0000 0.0000 0.0000; neighbours 12 Hg at 3.02 Å
Hg ×3 at 0.0000 0.5000 0.5000; neighbours 8 Hg at 3.02 Å, 4 Cr at 3.02 Å
Volume 78.1 Å³ per formula unit, formation energy 0.60 eV per formula unit
Same arrangement of atoms: Rb3Ti, AgTl3, MgHg3, MnCd3